# Crystal structures (calculated, ±0.03 eV/atom)

RbLaO2
Space group R-3m (No. 166), 12 atoms in the conventional cell
Cell: a = 3.722 Å, c = 19.478 Å
Rb ×3 at 0.0000 0.0000 0.0000
La ×3 at 0.3333 0.6667 0.1667
O ×6 at 0.0000 0.0000 0.2279
Volume 77.9 Å³ per formula unit, formation energy −2.870 eV/atom
Same arrangement of atoms: RbEuO2, RbYO2, KYO2, RbNdS2

---

RbLaSe2O13
Space group P2_1/c (No. 14), 68 atoms in the conventional cell
Cell: a = 6.731 Å, b = 9.611 Å, c = 18.676 Å, β = 108.92 °
Rb ×4 at 0.7935 0.4523 0.8901
La ×4 at 0.7206 0.4365 0.6547
Se ×4 at 0.6591 0.7468 0.5272
Se ×4 at 0.8193 0.7953 0.7641
O ×4 at 0.3071 0.5774 0.6150
O ×4 at 0.7839 0.6202 0.5845
O ×4 at 0.8119 0.0805 0.9491
O ×4 at 0.0577 0.3188 0.6461
O ×4 at 0.6019 0.9041 0.7365
O ×4 at 0.5083 0.8339 0.9504
O ×4 at 0.7666 0.0767 0.6039
O ×4 at 0.8278 0.8435 0.5057
O ×4 at 0.5127 0.8285 0.5664
O ×4 at 0.7454 0.6354 0.7455
O ×4 at 0.0260 0.3594 0.7787
O ×4 at 0.7251 0.1230 0.6574
O ×4 at 0.4474 0.8419 0.7657
Volume 285.8 Å³ per formula unit, formation energy −1.119 eV/atom